# Relaxed crystal structures (computed, from a machine-learned potential, ±0.05 eV per atom)

### DyMnCu4P3
Space group Pnma (No. 62), 36 atoms in the conventional cell
Cell: a = 12.628 Å, b = 3.765 Å, c = 10.867 Å
Dy ×4 at 0.2914 0.7500 0.5810; neighbours 6 P at 2.85–2.90 Å, 10 Cu at 3.15–3.25 Å, 2 Mn at 3.66–3.71 Å, 2 Dy at 3.77 Å
Mn ×4 at 0.0190 0.7500 0.7098; neighbours 5 P at 2.49–2.69 Å, 8 Cu at 2.77–2.91 Å, 2 Dy at 3.66–3.71 Å
Cu ×4 at 0.0039 0.7500 0.0881; neighbours 4 P at 2.40–2.43 Å, 3 Cu at 2.69 Å, 2 Mn at 2.91 Å, 3 Dy at 3.20–3.25 Å
Cu ×4 at 0.0646 0.7500 0.4605; neighbours 4 P at 2.38–2.40 Å, 4 Cu at 2.64–2.67 Å, 3 Mn at 2.77–2.84 Å, 1 Dy at 3.15 Å
Cu ×4 at 0.3060 0.7500 0.8724; neighbours 4 P at 2.41–2.43 Å, 4 Cu at 2.64–2.67 Å, 1 Mn at 2.83 Å, 3 Dy at 3.17–3.19 Å
Cu ×4 at 0.3203 0.7500 0.2858; neighbours 4 P at 2.35–2.44 Å, 3 Cu at 2.64–2.69 Å, 2 Mn at 2.89 Å, 3 Dy at 3.23 Å
P ×4 at 0.1174 0.7500 0.9085; neighbours 6 Cu at 2.41–2.44 Å, 1 Mn at 2.49 Å, 2 Dy at 2.90 Å
P ×4 at 0.1286 0.7500 0.2546; neighbours 5 Cu at 2.38–2.44 Å, 2 Mn at 2.68 Å, 2 Dy at 2.85 Å
P ×4 at 0.3775 0.7500 0.0804; neighbours 5 Cu at 2.35–2.43 Å, 2 Mn at 2.69 Å, 2 Dy at 2.85 Å
Volume 129.2 Å³ per formula unit, formation energy -5.44 eV per formula unit

### Cu2DyO4
Space group C2/c (No. 15), 28 atoms in the conventional cell
Cell: a = 7.780 Å, b = 9.557 Å, c = 5.588 Å, β = 133.33 °
Dy ×4 at 0.5000 0.6245 0.7500; neighbours 8 O at 2.34–2.38 Å
Cu ×4 at 0.0000 0.5000 0.0000; neighbours 4 O at 1.93–1.95 Å
Cu ×4 at 0.2500 0.2500 0.5000; neighbours 4 O at 1.83–1.85 Å
O ×8 at 0.2907 0.5743 0.9056; neighbours 2 Cu at 1.85–1.93 Å, 2 Dy at 2.36–2.38 Å
O ×8 at 0.8456 0.3201 0.8014; neighbours 2 Cu at 1.83–1.95 Å, 2 Dy at 2.34–2.37 Å
Volume 75.6 Å³ per formula unit, formation energy -13.55 eV per formula unit

### CuDy2O4
Space group I4/mmm (No. 139), 14 atoms in the conventional cell
Cell: a = 3.847 Å, c = 11.497 Å
Dy ×4 at 0.5000 0.5000 0.8509; neighbours 8 O at 2.25–2.58 Å
Cu ×2 at 0.0000 0.0000 0.0000; neighbours 4 O at 1.92 Å
O ×4 at 0.5000 0.0000 0.5000; neighbours 2 Cu at 1.92 Å, 4 Dy at 2.58 Å
O ×4 at 0.5000 0.0000 0.7500; neighbours 4 Dy at 2.25 Å
Volume 85.1 Å³ per formula unit, formation energy -21.04 eV per formula unit

### CuDy2Te2S2O14
Space group P-1 (No. 2), 21 atoms in the conventional cell
Cell: a = 5.148 Å, b = 7.824 Å, c = 8.083 Å, α = 62.31 °, β = 73.94 °, γ = 85.08 °
Dy ×2 at 0.9322 0.7498 0.9808; neighbours 8 O at 2.27–2.51 Å
Cu ×1 at 0.0000 0.0000 0.5000; neighbours 6 O at 1.94–2.28 Å
Te ×2 at 0.4925 0.7286 0.6534; neighbours 3 O at 1.88–1.91 Å
S ×2 at 0.2555 0.7462 0.2532; neighbours 4 O at 1.45–1.50 Å
O ×2 at 0.1484 0.5843 0.2418; neighbours 1 S at 1.48 Å, 1 Dy at 2.42 Å
O ×2 at 0.1370 0.7449 0.4391; neighbours 1 S at 1.45 Å, 1 Cu at 2.28 Å
O ×2 at 0.5508 0.7392 0.2183; neighbours 1 S at 1.47 Å, 1 Dy at 2.31 Å
O ×2 at 0.1784 0.9211 0.0942; neighbours 1 S at 1.50 Å, 2 Dy at 2.41–2.51 Å
O ×2 at 0.2551 0.5592 0.8888; neighbours 1 Te at 1.88 Å, 2 Dy at 2.31–2.34 Å
O ×2 at 0.7292 0.8120 0.7441; neighbours 1 Te at 1.88 Å, 1 Cu at 2.03 Å, 1 Dy at 2.27 Å
O ×2 at 0.2537 0.9278 0.6576; neighbours 1 Te at 1.91 Å, 1 Cu at 1.94 Å, 1 Dy at 2.47 Å
Volume 276.7 Å³ per formula unit, formation energy -43.73 eV per formula unit

### CuDySeO
Space group P4/nmm (No. 129), 8 atoms in the conventional cell, origin choice 2
Cell: a = 3.861 Å, c = 8.614 Å
Dy ×2 at 0.7500 0.7500 0.8693; neighbours 4 O at 2.23 Å, 5 Se at 3.16–3.84 Å
Cu ×2 at 0.7500 0.2500 0.5000; neighbours 4 Se at 2.50 Å
Se ×2 at 0.2500 0.2500 0.6850; neighbours 4 Cu at 2.50 Å, 5 Dy at 3.16–3.84 Å
O ×2 at 0.2500 0.7500 0.0000; neighbours 4 Dy at 2.23 Å
Volume 64.2 Å³ per formula unit, formation energy -9.03 eV per formula unit

### CuDy2Se2O
Space group P4/mmm (No. 123), 6 atoms in the conventional cell
Cell: a = 4.072 Å, c = 8.719 Å
Dy ×2 at 0.0000 0.0000 0.7290; neighbours 1 O at 2.00 Å, 4 Se at 2.88 Å
Cu ×1 at 0.5000 0.5000 0.0000; neighbours 2 Se at 2.27 Å
Se ×2 at 0.5000 0.5000 0.2604; neighbours 1 Cu at 2.27 Å, 4 Dy at 2.88 Å
O ×1 at 0.0000 0.0000 0.5000; neighbours 2 Dy at 2.00 Å
Volume 144.5 Å³ per formula unit, formation energy -11.03 eV per formula unit

### Dy4Cu5P7
Space group Cm (No. 8), 32 atoms in the conventional cell
Cell: a = 7.499 Å, b = 7.434 Å, c = 10.202 Å, β = 109.66 °
Dy ×4 at 0.6315 0.2416 0.2349; neighbours 7 P at 2.81–2.95 Å, 5 Cu at 2.97–3.20 Å, 4 Dy at 3.59–3.84 Å
Dy ×2 at 0.6164 0.0000 0.7667; neighbours 7 P at 2.82–3.03 Å, 5 Cu at 2.89–3.22 Å, 4 Dy at 3.64–3.86 Å
Dy ×2 at 0.1285 0.0000 0.7624; neighbours 7 P at 2.81–2.90 Å, 5 Cu at 3.11–3.19 Å, 4 Dy at 3.64–3.86 Å
Cu ×2 at 0.2528 0.0000 0.5007; neighbours 4 P at 2.40–2.43 Å, 4 Cu at 2.64 Å, 4 Dy at 3.11–3.20 Å
Cu ×2 at 0.7509 0.0000 0.4981; neighbours 4 P at 2.39–2.46 Å, 4 Cu at 2.64 Å, 4 Dy at 3.10–3.22 Å
Cu ×4 at 0.5019 0.7502 0.4996; neighbours 4 P at 2.41–2.42 Å, 4 Cu at 2.64 Å, 4 Dy at 3.14–3.17 Å
Cu ×2 at 0.9611 0.0000 0.0049; neighbours 4 P at 2.41–2.94 Å, 4 Dy at 2.89–3.13 Å
P ×4 at 0.3252 0.7458 0.6591; neighbours 4 Cu at 2.39–2.43 Å, 4 Dy at 2.81–2.86 Å
P ×2 at 0.4253 0.0000 0.3405; neighbours 4 Cu at 2.40–2.43 Å, 4 Dy at 2.81–2.85 Å
P ×2 at 0.9344 0.0000 0.3391; neighbours 4 Cu at 2.40–2.46 Å, 4 Dy at 2.81–2.84 Å
P ×2 at 0.4627 0.0000 0.9959; neighbours 2 P at 2.25 Å, 4 Dy at 2.82–2.95 Å
P ×4 at 0.2753 0.7659 0.0023; neighbours 1 P at 2.25 Å, 2 Cu at 2.41–2.94 Å, 4 Dy at 2.90–3.03 Å
Volume 267.8 Å³ per formula unit, formation energy -15.11 eV per formula unit

### Dy5CuPb3
Space group P6_3/mcm (No. 193), 18 atoms in the conventional cell
Cell: a = 9.081 Å, c = 6.531 Å
Dy ×6 at 0.0000 0.7405 0.7500; neighbours 2 Cu at 2.87 Å, 5 Pb at 3.10–3.46 Å, 10 Dy at 3.78–4.08 Å
Dy ×4 at 0.6667 0.3333 0.5000; neighbours 6 Pb at 3.25 Å, 8 Dy at 3.27–3.78 Å
Cu ×2 at 0.0000 0.0000 0.5000; neighbours 6 Dy at 2.87 Å, 2 Cu at 3.27 Å
Pb ×6 at 0.0000 0.3869 0.7500; neighbours 9 Dy at 3.10–3.46 Å
Volume 233.2 Å³ per formula unit, formation energy -6.05 eV per formula unit